Crystal structures (calculated, ±0.03 eV per atom)

### K2N2SO5
Space group Pnma (No. 62), 40 atoms in the conventional cell
Cell: a = 6.998 Å, b = 7.971 Å, c = 9.863 Å
K ×8 at 0.5533 0.9931 0.3120
S ×4 at 0.1406 0.7500 0.5031
N ×4 at 0.7212 0.2500 0.0645
N ×4 at 0.6023 0.2500 0.9652
O ×8 at 0.2922 0.0978 0.9406
O ×4 at 0.1464 0.2500 0.6636
O ×4 at 0.8497 0.2500 0.3505
O ×4 at 0.3967 0.2500 0.4731
Volume 137.5 Å³ per formula unit, formation energy -11.86 eV per formula unit

### CuTe2I
Space group P2_1/c (No. 14), 16 atoms in the conventional cell
Cell: a = 8.574 Å, b = 5.011 Å, c = 12.816 Å, β = 116.53 °
Cu ×4 at 0.3113 0.8581 0.2484
Te ×4 at 0.2194 0.5023 0.3548
Te ×4 at 0.9229 0.7141 0.3539
I ×4 at 0.5977 0.1052 0.3933
Volume 123.2 Å³ per formula unit, formation energy -0.76 eV per formula unit

### CdFe2O4
Space group P3m1 (No. 156), 84 atoms in the conventional cell
Cell: a = 6.116 Å, c = 30.159 Å
Cd ×1 at 0.0000 0.0000 0.9576
Cd ×1 at 0.3333 0.6667 0.9814
Cd ×1 at 0.3333 0.6667 0.6684
Cd ×1 at 0.3333 0.6667 0.7907
Cd ×1 at 0.6667 0.3333 0.8111
Cd ×1 at 0.6667 0.3333 0.4998
Cd ×1 at 0.6667 0.3333 0.6234
Cd ×1 at 0.0000 0.0000 0.3332
Cd ×1 at 0.0000 0.0000 0.4585
Cd ×1 at 0.3333 0.6667 0.2921
Cd ×1 at 0.3333 0.6667 0.1656
Cd ×1 at 0.6667 0.3333 0.1249
Fe ×1 at 0.6667 0.3333 0.0017
Fe ×1 at 0.0000 0.0000 0.8358
Fe ×3 at 0.4973 0.5027 0.8961
Fe ×3 at 0.8323 0.1677 0.7276
Fe ×3 at 0.1670 0.8330 0.5623
Fe ×1 at 0.0000 0.0000 0.6449
Fe ×3 at 0.4999 0.5001 0.3960
Fe ×1 at 0.3333 0.6667 0.4791
Fe ×3 at 0.8327 0.1673 0.2297
Fe ×1 at 0.6667 0.3333 0.3130
Fe ×3 at 0.1634 0.8366 0.0639
Fe ×1 at 0.0000 0.0000 0.1480
O ×3 at 0.1833 0.3665 0.9302
O ×1 at 0.3333 0.6667 0.8610
O ×3 at 0.5131 0.0261 0.7601
O ×3 at 0.8306 0.1694 0.8596
O ×1 at 0.6667 0.3333 0.6933
O ×1 at 0.6667 0.3333 0.9361
O ×3 at 0.8562 0.7124 0.6002
O ×3 at 0.1406 0.8594 0.6893
O ×1 at 0.0000 0.0000 0.5289
O ×1 at 0.0000 0.0000 0.7714
O ×3 at 0.1894 0.3788 0.4345
O ×3 at 0.4771 0.5229 0.5233
O ×1 at 0.3333 0.6667 0.5961
O ×1 at 0.3333 0.6667 0.3628
O ×3 at 0.8107 0.1893 0.3571
O ×3 at 0.5229 0.0457 0.2683
O ×1 at 0.6667 0.3333 0.1961
O ×1 at 0.6667 0.3333 0.4289
O ×3 at 0.8579 0.7158 0.1030
O ×3 at 0.1453 0.8547 0.1910
O ×1 at 0.0000 0.0000 0.0294
O ×1 at 0.0000 0.0000 0.2624
O ×3 at 0.5026 0.4974 0.0279
O ×1 at 0.3333 0.6667 0.0936
Volume 81.4 Å³ per formula unit, formation energy -11.11 eV per formula unit
Same arrangement of atoms: CdGa2O4

### Na2Ti2O5
Space group Pna2_1 (No. 33), 36 atoms in the conventional cell
Cell: a = 8.922 Å, b = 11.465 Å, c = 5.292 Å
Na ×4 at 0.9198 0.2592 0.4474
Na ×4 at 0.8060 0.8076 0.3772
Ti ×4 at 0.9502 0.5731 0.4911
Ti ×4 at 0.8905 0.9851 0.8511
O ×4 at 0.9574 0.3049 0.8833
O ×4 at 0.9847 0.5609 0.8342
O ×4 at 0.9270 0.9849 0.5054
O ×4 at 0.8318 0.8464 0.9327
O ×4 at 0.7505 0.0978 0.9283
Volume 135.3 Å³ per formula unit, formation energy -25.14 eV per formula unit